Relaxed crystal structures (calculated, ±0.03 eV per atom)

### MgMo3WTe4Se2S2
Space group P1 (No. 1), 13 atoms in the conventional cell
Cell: a = 3.364 Å, b = 3.364 Å, c = 39.984 Å, α = 87.71 °, β = 87.63 °, γ = 60.00 °
Mg ×1 at 0.3846 0.0852 0.3690; neighbours 1 S at 2.63 Å, 1 Se at 2.89 Å
Te ×1 at 0.9272 0.6519 0.6991; neighbours 3 Mo at 2.69 Å
Te ×1 at 0.8153 0.5221 0.0563; neighbours 3 Mo at 2.69 Å
Te ×1 at 0.7840 0.4935 0.1493; neighbours 3 Mo at 2.69 Å
Te ×1 at 0.9588 0.6804 0.6061; neighbours 3 Mo at 2.69 Å
Mo ×1 at 0.4664 0.1745 0.1027; neighbours 6 Te at 2.69 Å, 6 Mo at 3.36 Å
Mo ×1 at 0.7520 0.4513 0.2659; neighbours 6 S at 2.45 Å
Mo ×1 at 0.2763 0.9995 0.6526; neighbours 6 Te at 2.69 Å, 6 Mo at 3.36 Å
W ×1 at 0.0039 0.7196 0.4825; neighbours 6 Se at 2.54 Å
Se ×1 at 0.3512 0.0656 0.4414; neighbours 3 W at 2.54 Å, 1 Mg at 2.89 Å
Se ×1 at 0.3233 0.0404 0.5236; neighbours 3 W at 2.54 Å
S ×1 at 0.4061 0.1065 0.3031; neighbours 3 Mo at 2.45 Å, 1 Mg at 2.63 Å
S ×1 at 0.4312 0.1294 0.2286; neighbours 3 Mo at 2.45 Å
Volume 391.5 Å³ per formula unit, formation energy -5.74 eV per formula unit

### Mn5In3O12
Space group P1 (No. 1), 20 atoms in the conventional cell
Cell: a = 5.069 Å, b = 5.302 Å, c = 7.784 Å, α = 89.63 °, β = 88.28 °, γ = 88.64 °
Mn ×1 at 0.9959 0.4992 0.9964; neighbours 6 O at 1.91–2.11 Å
Mn ×1 at 0.5037 0.0008 0.5023; neighbours 6 O at 1.89–1.96 Å
Mn ×1 at 0.0010 0.5008 0.5051; neighbours 6 O at 1.94–2.25 Å
Mn ×1 at 0.4987 0.0009 0.9942; neighbours 6 O at 1.88–2.31 Å
Mn ×1 at 0.5215 0.4449 0.7613; neighbours 7 O at 2.09–2.67 Å
In ×1 at 0.0233 0.0633 0.2583; neighbours 8 O at 2.10–2.95 Å
In ×1 at 0.4744 0.5622 0.2354; neighbours 7 O at 2.10–2.55 Å
In ×1 at 0.9787 0.9395 0.7422; neighbours 7 O at 2.08–2.69 Å
O ×1 at 0.7973 0.1828 0.9214; neighbours 3 Mn at 1.88–2.33 Å, 2 In at 2.08–2.95 Å
O ×1 at 0.3022 0.2948 0.4195; neighbours 2 Mn at 1.96 Å, 2 In at 2.19–2.30 Å
O ×1 at 0.2053 0.8112 0.0814; neighbours 2 Mn at 1.92–2.11 Å, 2 In at 2.10–2.24 Å
O ×1 at 0.7002 0.7089 0.5811; neighbours 3 Mn at 1.93–2.17 Å, 1 In at 2.30 Å
O ×1 at 0.1254 0.5618 0.7657; neighbours 3 Mn at 1.92–2.17 Å, 1 In at 2.13 Å
O ×1 at 0.6320 0.9384 0.2731; neighbours 2 Mn at 1.91–2.31 Å, 2 In at 2.10–2.19 Å
O ×1 at 0.8710 0.4415 0.2346; neighbours 2 Mn at 1.97–2.25 Å, 2 In at 2.10–2.14 Å
O ×1 at 0.3698 0.0642 0.7270; neighbours 3 Mn at 1.89–2.22 Å, 1 In at 2.10 Å
O ×1 at 0.3043 0.3010 0.0614; neighbours 3 Mn at 1.92–2.67 Å, 2 In at 2.16–2.43 Å
O ×1 at 0.8069 0.1951 0.5531; neighbours 3 Mn at 1.92–2.50 Å, 2 In at 2.18–2.61 Å
O ×1 at 0.6830 0.6911 0.9463; neighbours 3 Mn at 1.90–2.14 Å, 2 In at 2.54–2.55 Å
O ×1 at 0.2055 0.7977 0.4403; neighbours 2 Mn at 1.95 Å, 3 In at 2.20–2.69 Å
Volume 209.0 Å³ per formula unit, formation energy -38.89 eV per formula unit

### Na3LaZr3Si3S3O24
Space group P1 (No. 1), 111 atoms in the conventional cell
Cell: a = 8.972 Å, b = 8.995 Å, c = 22.598 Å, α = 89.83 °, β = 89.86 °, γ = 60.90 °
Na: neighbours 4 to 8 O at 2.22–3.05 Å
La: neighbours 7 O at 2.24–2.97 Å
Zr: neighbours 6 O at 1.92–2.40 Å
Si: neighbours 4 O at 1.58–1.68 Å
S: neighbours 4 O at 1.44–1.49 Å
O: neighbours 0 to 1 S at 1.44–1.49 Å, 0 to 1 La at 2.24–2.97 Å, 0 to 1 Si at 1.58–1.68 Å, 0 to 2 Na at 2.22–3.05 Å, 0 to 1 Zr at 1.92–2.40 Å
Volume 531.1 Å³ per formula unit, formation energy -100.98 eV per formula unit